## Crystal structures (computed, ±0.07 eV per atom)

Co2Ti3P6TeO24
Space group R3 (No. 146), 108 atoms in the conventional cell
Cell: a = 8.667 Å, c = 20.178 Å
Ti ×3 at 0.3333 0.6667 0.8073; neighbours 6 O at 1.99–2.05 Å
Ti ×3 at 0.3333 0.6667 0.0183; neighbours 6 O at 1.89–1.98 Å
Ti ×3 at 0.3333 0.6667 0.3151; neighbours 6 O at 1.96–2.08 Å
Co ×3 at 0.3333 0.6667 0.6678; neighbours 6 O at 2.09–2.18 Å
Co ×3 at 0.3333 0.6667 0.1673; neighbours 6 O at 2.16–2.19 Å
Te ×3 at 0.3333 0.6667 0.5154; neighbours 6 O at 2.09–2.17 Å
P ×9 at 0.7009 0.9989 0.2463; neighbours 4 O at 1.50–1.59 Å
P ×9 at 0.3590 0.0191 0.0860; neighbours 4 O at 1.51–1.55 Å
O ×9 at 0.5240 0.8571 0.9732; neighbours 1 P at 1.53 Å, 1 Ti at 1.89 Å
O ×9 at 0.1813 0.0125 0.0722; neighbours 1 P at 1.54 Å, 1 Ti at 2.05 Å, 1 Co at 2.09 Å
O ×9 at 0.4283 0.0854 0.1557; neighbours 1 P at 1.53 Å, 1 Te at 2.17 Å
O ×9 at 0.3248 0.8262 0.0867; neighbours 1 P at 1.55 Å, 1 Ti at 1.98 Å, 1 Co at 2.16 Å
O ×9 at 0.7938 0.0005 0.1834; neighbours 1 P at 1.50 Å, 1 Ti at 1.99 Å
O ×9 at 0.6864 0.1734 0.2552; neighbours 1 P at 1.59 Å, 1 Te at 2.09 Å, 1 Co at 2.18 Å
O ×9 at 0.5122 0.8393 0.2452; neighbours 1 P at 1.53 Å, 1 Ti at 2.08 Å, 1 Co at 2.19 Å
O ×9 at 0.3066 0.8443 0.3659; neighbours 1 P at 1.51 Å, 1 Ti at 1.96 Å
Volume 437.5 Å³ per formula unit, formation energy -87.33 eV per formula unit

---

UPtIn
Space group P-62m (No. 189), 9 atoms in the conventional cell
Cell: a = 7.340 Å, c = 4.116 Å
U ×3 at 0.0000 0.4174 0.0000; neighbours 5 Pt at 3.02–3.06 Å, 6 In at 3.20–3.37 Å, 6 U at 3.82–4.12 Å
In ×3 at 0.0000 0.7515 0.5000; neighbours 4 Pt at 2.75–2.81 Å, 2 In at 3.16 Å, 6 U at 3.20–3.37 Å
Pt ×2 at 0.3333 0.6667 0.5000; neighbours 3 In at 2.81 Å, 6 U at 3.02 Å
Pt ×1 at 0.0000 0.0000 0.0000; neighbours 6 In at 2.75 Å, 3 U at 3.06 Å
Volume 64.0 Å³ per formula unit, formation energy -2.10 eV per formula unit

---

Na10Ca3Sn5Si6S6O48
Space group P1 (No. 1), 234 atoms in the conventional cell
Cell: a = 8.888 Å, b = 15.411 Å, c = 22.344 Å, α = 90.19 °, β = 90.65 °, γ = 90.07 °
Na: neighbours 4 to 8 O at 2.18–3.04 Å
Ca: neighbours 6 to 7 O at 2.14–2.85 Å
Si: neighbours 4 O at 1.57–1.69 Å
Sn: neighbours 5 to 6 O at 1.90–2.56 Å
S: neighbours 4 O at 1.43–1.53 Å
O: neighbours 0 to 1 Si at 1.57–1.69 Å, 0 to 1 Sn at 1.90–2.56 Å, 0 to 3 Na at 2.18–3.04 Å, 0 to 1 S at 1.43–1.53 Å, 0 to 1 Ca at 2.14–2.85 Å
Volume 1020.1 Å³ per formula unit, formation energy -178.27 eV per formula unit

---

PbGeS3
Space group P2_1/c (No. 14), 20 atoms in the conventional cell
Cell: a = 7.203 Å, b = 10.372 Å, c = 6.815 Å, β = 105.66 °
Ge ×4 at 0.1794 0.2068 0.5075; neighbours 4 S at 2.19–2.25 Å
Pb ×4 at 0.3645 0.9197 0.2210; neighbours 7 S at 2.73–3.52 Å
S ×4 at 0.2678 0.0070 0.5856; neighbours 1 Ge at 2.19 Å, 2 Pb at 2.73–2.90 Å
S ×4 at 0.4431 0.3221 0.5878; neighbours 1 Ge at 2.19 Å, 3 Pb at 2.93–2.99 Å
S ×4 at 0.9828 0.2196 0.1888; neighbours 2 Ge at 2.25 Å, 2 Pb at 3.43–3.52 Å
Volume 122.6 Å³ per formula unit, formation energy -2.46 eV per formula unit

---

PrAgSn
Space group P6_3mc (No. 186), 6 atoms in the conventional cell
Cell: a = 4.736 Å, c = 7.607 Å
Pr ×2 at 0.0000 0.0000 0.7525; neighbours 6 Ag at 3.13–3.55 Å, 6 Sn at 3.20–3.47 Å, 8 Pr at 3.80–4.74 Å
Ag ×2 at 0.6667 0.3333 0.5511; neighbours 4 Sn at 2.80–3.20 Å, 6 Pr at 3.13–3.55 Å
Sn ×2 at 0.3333 0.6667 0.4713; neighbours 4 Ag at 2.80–3.20 Å, 6 Pr at 3.20–3.47 Å
Volume 73.9 Å³ per formula unit, formation energy -2.21 eV per formula unit

---

NaCdVO4
Space group Cmcm (No. 63), 28 atoms in the conventional cell
Cell: a = 5.792 Å, b = 9.139 Å, c = 7.005 Å
Na ×4 at 0.5000 0.1815 0.7500; neighbours 6 O at 2.25–2.98 Å
V ×4 at 0.5000 0.1491 0.2500; neighbours 4 O at 1.68–1.75 Å
Cd ×4 at 0.5000 0.5000 0.0000; neighbours 6 O at 2.25–2.32 Å
O ×8 at 0.7439 0.9639 0.7500; neighbours 1 V at 1.75 Å, 2 Cd at 2.32 Å, 2 Na at 2.44–2.98 Å
O ×8 at 0.5000 0.2570 0.0557; neighbours 1 V at 1.68 Å, 1 Na at 2.25 Å, 1 Cd at 2.25 Å
Volume 92.7 Å³ per formula unit, formation energy -14.97 eV per formula unit


## Crystal structure (±3 kJ/mol per atom)

### Ba2Cu3YO6F
Space group Pmmm (No. 47), 13 atoms in the conventional cell
Cell: a = 3.788 Å, b = 3.928 Å, c = 11.804 Å
Ba ×2; neighbours 8 O at 2.77–2.93 Å, 2 F at 3.00 Å
Y ×1; neighbours 8 O at 2.38–2.42 Å
Cu ×2; neighbours 5 O at 1.91–2.40 Å
Cu ×1; neighbours 2 O at 1.86 Å, 2 F at 1.96 Å
O ×2; neighbours 2 Cu at 1.91 Å, 2 Y at 2.42 Å, 2 Ba at 2.93 Å
O ×2; neighbours 2 Cu at 1.98 Å, 2 Y at 2.38 Å, 2 Ba at 2.86 Å
O ×2; neighbours 2 Cu at 1.86–2.40 Å, 4 Ba at 2.77 Å
F ×1; neighbours 2 Cu at 1.96 Å, 4 Ba at 3.00 Å
Volume 175.6 Å³ per formula unit, formation energy -2842 kJ/mol